Relaxed crystal structure (calculated, ±1.2 kcal/mol per atom)

Tm4Ni2C5
Space group Pmm2 (No. 25), 11 atoms in the conventional cell
Cell: a = 3.534 Å, b = 11.430 Å, c = 3.660 Å
Tm ×2 at 0.0000 0.7027 0.4972; neighbours 7 C at 2.32–2.57 Å, 2 Ni at 2.82 Å, 11 Tm at 3.43–4.63 Å
Tm ×1 at 0.0000 0.0000 0.7902; neighbours 4 C at 2.61 Å, 8 Ni at 2.84–2.89 Å, 8 Tm at 3.53–4.27 Å
Tm ×1 at 0.5000 0.5000 0.0003; neighbours 6 C at 2.53–2.61 Å, 12 Tm at 3.43–3.66 Å
Ni ×2 at 0.5000 0.8850 0.3009; neighbours 3 C at 1.92–2.10 Å, 1 Ni at 2.63 Å, 6 Tm at 2.82–2.89 Å
C ×2 at 0.5000 0.7288 0.0004; neighbours 1 C at 1.39 Å, 1 Ni at 2.10 Å, 5 Tm at 2.55–2.61 Å
C ×2 at 0.5000 0.8325 0.8024; neighbours 1 C at 1.39 Å, 2 Ni at 1.92 Å, 4 Tm at 2.56–2.61 Å
C ×1 at 0.0000 0.5000 0.5063; neighbours 6 Tm at 2.32–2.56 Å
Volume 147.8 Å³ per formula unit, formation energy -121 kcal/mol